## Relaxed crystal structures (computed, from a machine-learned potential, ±0.03 eV per atom)

KBiS2
Space group R-3m (No. 166), 12 atoms in the conventional cell
Cell: a = 4.089 Å, c = 21.984 Å
K ×3 at 0.6667 0.3333 0.8333; neighbours 6 S at 3.15 Å
Bi ×3 at 0.3333 0.6667 0.6667; neighbours 6 S at 2.84 Å
S ×6 at 0.0000 0.0000 0.7381; neighbours 3 Bi at 2.84 Å, 3 K at 3.15 Å
Volume 106.1 Å³ per formula unit, formation energy -3.25 eV per formula unit
Same arrangement of atoms: NaCrSe2, KYS2

---

KBi3S5
Space group Pnma (No. 62), 36 atoms in the conventional cell
Cell: a = 16.140 Å, b = 4.049 Å, c = 17.812 Å
K ×4 at 0.5484 0.7500 0.7800; neighbours 6 S at 3.15–3.32 Å
Bi ×4 at 0.1006 0.2500 0.9479; neighbours 6 S at 2.62–3.11 Å
Bi ×4 at 0.3614 0.2500 0.6421; neighbours 6 S at 2.73–2.91 Å
Bi ×4 at 0.2787 0.7500 0.8160; neighbours 6 S at 2.59–3.33 Å
S ×4 at 0.2025 0.7500 0.9896; neighbours 4 Bi at 2.71–3.33 Å
S ×4 at 0.9788 0.7500 0.8930; neighbours 5 Bi at 2.84–3.11 Å, 1 K at 3.28 Å
S ×4 at 0.2476 0.7500 0.6732; neighbours 3 Bi at 2.59–2.79 Å, 1 K at 3.32 Å
S ×4 at 0.3979 0.2500 0.7919; neighbours 3 Bi at 2.73–2.82 Å, 2 K at 3.17 Å
S ×4 at 0.1594 0.2500 0.8110; neighbours 3 Bi at 2.62–2.79 Å, 2 K at 3.15 Å
Volume 291.0 Å³ per formula unit, formation energy -4.37 eV per formula unit

---

KBiSiS4
Space group P2_1/c (No. 14), 28 atoms in the conventional cell
Cell: a = 6.460 Å, b = 6.729 Å, c = 17.067 Å, β = 108.19 °
K ×4 at 0.7122 0.7536 0.9634; neighbours 8 S at 3.19–3.52 Å
Si ×4 at 0.7980 0.2295 0.8474; neighbours 4 S at 2.09–2.15 Å
Bi ×4 at 0.2346 0.3201 0.7816; neighbours 7 S at 2.65–3.31 Å
S ×4 at 0.0146 0.9897 0.8743; neighbours 1 Si at 2.09 Å, 2 Bi at 2.88–3.30 Å, 2 K at 3.24–3.27 Å
S ×4 at 0.5868 0.2582 0.9194; neighbours 1 Si at 2.11 Å, 1 Bi at 2.75 Å, 3 K at 3.19–3.52 Å
S ×4 at 0.9933 0.4895 0.8635; neighbours 1 Si at 2.12 Å, 2 Bi at 2.65–3.31 Å, 2 K at 3.36–3.39 Å
S ×4 at 0.6075 0.1872 0.7204; neighbours 1 Si at 2.15 Å, 2 Bi at 2.68–3.04 Å, 1 K at 3.20 Å
Volume 176.2 Å³ per formula unit, formation energy -6.08 eV per formula unit

---

KBiSe2
Space group C2/c (No. 15), 16 atoms in the conventional cell
Cell: a = 8.883 Å, b = 9.220 Å, c = 7.392 Å, β = 121.98 °
K ×4 at 0.5000 0.8680 0.7500; neighbours 6 Se at 3.21–3.35 Å
Bi ×4 at 0.5000 0.4138 0.7500; neighbours 4 Se at 2.68–2.97 Å
Se ×8 at 0.7187 0.4001 0.2223; neighbours 2 Bi at 2.68–2.97 Å, 3 K at 3.21–3.35 Å
Volume 128.4 Å³ per formula unit, formation energy -3.07 eV per formula unit